## Isostructural PbMo6Q14, Q = Cl, Br and I, Pn-3 (No. 201) (calculated, ±3 kJ/mol per atom)

PbMo6Cl14: a 12.866 Å; formation energy -2245 kJ/mol. PbMo6Br14: a 13.465 Å; formation energy -1579 kJ/mol. PbMo6I14: a 14.364 Å; formation energy -919 kJ/mol.

* * *

## Isostructural PbSnM2, M = S, Se and Te, R-3m (No. 166) (±0.03 eV/atom)

| compound | a (Å) | c (Å) | volume per formula unit (Å³) | M–Sn distance (Å) | formation energy (eV/atom) |
| --- | --- | --- | --- | --- | --- |
| PbSnS2 | 4.120 | 20.217 | 99.1 | 2.88 | -0.469 |
| PbSnSe2 | 4.258 | 20.882 | 109.3 | 2.98 | -0.480 |
| PbSnTe2 | 4.490 | 22.037 | 128.3 | 3.14 | -0.322 |